Mixtures of solids and their lowest-energy products at 0 K (computed, from a machine-learned potential)

WO3 + 2 Y -> W + Y2O3
Formation energies (kcal/mol): WO3 -203.4; Y 0.0; W 0.0; Y2O3 -459.8.
ΔE = 1×(0.0) + 1×(-459.8) − 1×(-203.4) − 2×(0.0) ≈ -256 ± 3 kcal/mol

Cr2Se3 + NiSe: no products of lower energy found